Relaxed crystal structures (computed, ±0.03 eV per atom)

### Mn6O5F7
Space group P1 (No. 1), 36 atoms in the conventional cell
Cell: a = 5.094 Å, b = 5.611 Å, c = 13.887 Å, α = 90.82 °, β = 91.65 °, γ = 90.40 °
Mn ×1 at 0.9874 0.8678 0.0054
Mn ×1 at 0.5001 0.1530 0.1675
Mn ×1 at 0.0055 0.8817 0.3309
Mn ×1 at 0.5012 0.1064 0.5055
Mn ×1 at 0.9887 0.8551 0.6692
Mn ×1 at 0.5024 0.0488 0.8275
Mn ×1 at 0.0023 0.4359 0.1680
Mn ×1 at 0.4969 0.5847 0.0090
Mn ×1 at 0.5031 0.5930 0.6611
Mn ×1 at 0.0271 0.4387 0.4998
Mn ×1 at 0.4994 0.6076 0.3258
Mn ×1 at 0.9931 0.4309 0.8348
O ×1 at 0.6979 0.8218 0.7374
O ×1 at 0.1741 0.6287 0.0750
O ×1 at 0.8197 0.6458 0.2610
O ×1 at 0.8309 0.6296 0.5889
O ×1 at 0.8001 0.6357 0.9387
O ×1 at 0.1926 0.6498 0.3975
O ×1 at 0.1885 0.6451 0.7353
O ×1 at 0.3277 0.3964 0.5692
O ×1 at 0.3269 0.3897 0.2376
O ×1 at 0.6779 0.3834 0.0986
F ×1 at 0.3475 0.9135 0.2479
F ×1 at 0.6466 0.9046 0.0888
F ×1 at 0.3282 0.8262 0.9245
F ×1 at 0.2942 0.8815 0.5893
F ×1 at 0.6572 0.8652 0.4093
F ×1 at 0.3387 0.3379 0.9100
F ×1 at 0.7017 0.3798 0.4260
F ×1 at 0.6557 0.3372 0.7541
F ×1 at 0.1488 0.1369 0.4177
F ×1 at 0.1485 0.1216 0.0839
F ×1 at 0.1383 0.1089 0.7511
F ×1 at 0.8484 0.1112 0.5849
F ×1 at 0.8466 0.1083 0.9178
F ×1 at 0.8560 0.1377 0.2513
Volume 198.4 Å³ per formula unit, formation energy -43.80 eV per formula unit

### Mn7O7F
Space group P3m1 (No. 156), 15 atoms in the conventional cell
Cell: a = 3.444 Å, c = 19.408 Å
Mn ×1 at 0.6667 0.3333 0.0755
Mn ×1 at 0.6667 0.3333 0.3488
Mn ×1 at 0.6667 0.3333 0.6199
Mn ×1 at 0.6667 0.3333 0.8707
Mn ×1 at 0.0000 0.0000 0.2124
Mn ×1 at 0.0000 0.0000 0.4844
Mn ×1 at 0.0000 0.0000 0.7443
O ×1 at 0.6667 0.3333 0.2423
O ×1 at 0.6667 0.3333 0.5122
O ×1 at 0.6667 0.3333 0.7432
O ×1 at 0.0000 0.0000 0.1065
O ×1 at 0.0000 0.0000 0.3774
O ×1 at 0.0000 0.0000 0.6445
O ×1 at 0.0000 0.0000 0.8427
F ×1 at 0.6667 0.3333 0.9731
Volume 199.4 Å³ per formula unit, formation energy -31.37 eV per formula unit